Relaxed crystal structure (computed, machine-learned potential, ±0.03 eV/atom)

### Sr5B3BrO9
Space group C222_1 (No. 20), 72 atoms in the conventional cell
Cell: a = 10.003 Å, b = 14.079 Å, c = 7.530 Å
Sr ×4 at 0.7579 0.0000 0.5000; neighbours 7 O at 2.47–2.80 Å, 2 Br at 3.18 Å
Sr ×8 at 0.1367 0.1302 0.4290; neighbours 6 O at 2.38–3.07 Å, 2 Br at 2.94–3.30 Å
Sr ×4 at 0.5000 0.8633 0.2500; neighbours 8 O at 2.59–2.82 Å
Sr ×4 at 0.5000 0.1353 0.2500; neighbours 8 O at 2.46–2.77 Å
B ×4 at 0.3724 0.0000 0.5000; neighbours 3 O at 1.38 Å
B ×8 at 0.3051 0.2885 0.5279; neighbours 3 O at 1.37–1.40 Å
Br ×4 at 0.5000 0.5607 0.7500; neighbours 6 Sr at 2.94–3.30 Å
O ×4 at 0.4888 0.0000 0.0000; neighbours 1 B at 1.39 Å, 5 Sr at 2.47–2.69 Å
O ×8 at 0.6926 0.9982 0.8390; neighbours 1 B at 1.38 Å, 5 Sr at 2.58–3.07 Å
O ×8 at 0.3273 0.8110 0.0134; neighbours 1 B at 1.40 Å, 4 Sr at 2.59–2.80 Å
O ×8 at 0.3566 0.7995 0.5136; neighbours 1 B at 1.38 Å, 3 Sr at 2.45–2.61 Å
O ×8 at 0.6169 0.3534 0.8841; neighbours 1 B at 1.37 Å, 3 Sr at 2.38–2.57 Å
Volume 265.1 Å³ per formula unit, formation energy -3.145 eV/atom